# Ternary oxides from Ag2O and oxides of group 5 (calculated, from a machine-learned potential, ±8 kJ/mol)

element  reaction                  energy per formula unit of product (kJ/mol)
V        V2O5 + Ag2O -> 2 AgVO3    -40
Nb       Nb2O5 + Ag2O -> 2 AgNbO3  -24
Ta       Ta2O5 + Ag2O -> 2 AgTaO3  -30

* * *

# Ternary oxides from Tb2O3 and oxides of group 14 (±4 kcal/mol)

- Si: reaction 2 SiO2 + Tb2O3 ⟶ Tb2Si2O7, energy per formula unit of product -26 kcal/mol
- Ge: reaction 2 GeO2 + Tb2O3 ⟶ Tb2Ge2O7, energy per formula unit of product -26 kcal/mol
- Sn: reaction 2 SnO2 + Tb2O3 ⟶ Tb2Sn2O7, energy per formula unit of product -24 kcal/mol
- Pb: reaction 2 PbO2 + Tb2O3 ⟶ Pb2Tb2O7, energy per formula unit of product -21 kcal/mol